Relaxed crystal structures (computed, ±5 kJ/mol per atom)

### MgCoMn3O8
Space group Cm (No. 8), 26 atoms in the conventional cell
Cell: a = 9.892 Å, b = 5.713 Å, c = 5.696 Å, β = 122.55 °
Mg ×2 at 0.3831 0.5000 0.1249
Mn ×4 at 0.7529 0.2557 0.5038
Mn ×2 at 0.0005 0.5000 0.9962
Co ×2 at 0.9995 0.5000 0.5028
O ×2 at 0.7417 0.5000 0.7072
O ×2 at 0.7716 0.5000 0.2990
O ×4 at 0.9768 0.7228 0.7269
O ×4 at 0.0202 0.7246 0.2680
O ×2 at 0.2341 0.5000 0.7126
O ×2 at 0.2549 0.5000 0.2850
Volume 135.7 Å³ per formula unit, formation energy -2449 kJ/mol

### Dy4Ir7Ge6
Space group Im-3m (No. 229), 34 atoms in the conventional cell
Cell: a = 8.304 Å
Dy ×8 at 0.2500 0.2500 0.7500
Ge ×12 at 0.0000 0.0000 0.6822
Ir ×12 at 0.0000 0.5000 0.2500
Ir ×2 at 0.0000 0.0000 0.0000
Volume 286.3 Å³ per formula unit, formation energy -1536 kJ/mol
Same arrangement of atoms: U4Re7Si6, Lu4Os7Ge6, Tb4Ir7Ge6, U4Tc7Si6

### BeSO8
Space group P1 (No. 1), 20 atoms in the conventional cell
Cell: a = 6.284 Å, b = 6.712 Å, c = 8.339 Å, α = 113.08 °, β = 107.27 °, γ = 90.12 °
Be ×1 at 0.7202 0.7720 0.5073
Be ×1 at 0.2197 0.2408 0.5083
S ×1 at 0.5298 0.9946 0.9935
S ×1 at 0.0303 0.4942 0.9941
O ×1 at 0.0389 0.7100 0.1393
O ×1 at 0.0656 0.3170 0.0555
O ×1 at 0.5661 0.2317 0.0544
O ×1 at 0.5398 0.9212 0.1394
O ×1 at 0.3035 0.8883 0.8680
O ×1 at 0.7092 0.9330 0.9112
O ×1 at 0.8050 0.4772 0.8671
O ×1 at 0.2114 0.4763 0.9134
O ×1 at 0.9263 0.8707 0.4783
O ×1 at 0.4723 0.6528 0.4031
O ×1 at 0.9701 0.2591 0.4094
O ×1 at 0.4216 0.1099 0.4749
O ×1 at 0.1088 0.4525 0.5093
O ×1 at 0.3784 0.1393 0.6326
O ×1 at 0.6077 0.5623 0.5094
O ×1 at 0.8753 0.9973 0.6316
Volume 153.1 Å³ per formula unit, formation energy -522 kJ/mol